Relaxed crystal structures (calculated, ±0.05 eV per atom)

Mg6CeBO8
Space group P1 (No. 1), 16 atoms in the conventional cell
Cell: a = 4.127 Å, b = 4.128 Å, c = 11.112 Å, α = 88.70 °, β = 88.43 °, γ = 89.71 °
Ce ×1 at 0.0133 0.0088 0.9774; neighbours 6 O at 2.24–3.21 Å
Mg ×1 at 0.5101 0.5068 0.1013; neighbours 5 O at 1.98–2.10 Å
Mg ×1 at 0.5056 0.5071 0.4694; neighbours 6 O at 2.06–2.16 Å
Mg ×1 at 0.0112 0.5737 0.6623; neighbours 4 O at 2.04–2.26 Å
Mg ×1 at 0.9971 0.4859 0.2781; neighbours 6 O at 2.06–2.32 Å
Mg ×1 at 0.5709 0.0147 0.6620; neighbours 4 O at 2.04–2.26 Å
Mg ×1 at 0.4872 0.9959 0.2780; neighbours 6 O at 2.06–2.32 Å
B ×1 at 0.0740 0.0759 0.5092; neighbours 2 O at 1.42 Å
O ×1 at 0.9326 0.9375 0.7810; neighbours 2 Mg at 2.04 Å, 1 Ce at 2.24 Å
O ×1 at 0.9867 0.9853 0.2668; neighbours 4 Mg at 2.06 Å, 1 Ce at 3.21 Å
O ×1 at 0.5007 0.5040 0.6545; neighbours 5 Mg at 2.04–2.13 Å
O ×1 at 0.4974 0.4962 0.2793; neighbours 6 Mg at 1.98–2.12 Å
O ×1 at 0.0122 0.5061 0.0688; neighbours 3 Mg at 2.09–2.32 Å, 2 Ce at 2.29–2.31 Å
O ×1 at 0.9960 0.3963 0.4713; neighbours 1 B at 1.42 Å, 4 Mg at 2.07–2.26 Å
O ×1 at 0.5099 0.0084 0.0691; neighbours 3 Mg at 2.09–2.32 Å, 2 Ce at 2.29–2.31 Å
O ×1 at 0.3950 0.9973 0.4713; neighbours 1 B at 1.42 Å, 4 Mg at 2.07–2.26 Å
Volume 189.2 Å³ per formula unit, formation energy -43.23 eV per formula unit

Mg14CeBO16
Space group P1 (No. 1), 32 atoms in the conventional cell
Cell: a = 4.123 Å, b = 8.342 Å, c = 9.913 Å, α = 86.86 °, β = 89.49 °, γ = 89.52 °
Ce ×1 at 0.9837 0.9822 0.0241; neighbours 6 O at 2.13–2.92 Å
Mg ×1 at 0.9950 0.0051 0.5218; neighbours 6 O at 2.01–2.49 Å
Mg ×1 at 0.9990 0.4914 0.5002; neighbours 6 O at 2.01–2.22 Å
Mg ×1 at 0.4110 0.3423 0.0296; neighbours 3 O at 1.98–2.16 Å
Mg ×1 at 0.4921 0.7016 0.9326; neighbours 5 O at 1.98–2.10 Å
Mg ×1 at 0.4946 0.2483 0.5175; neighbours 5 O at 2.04–2.09 Å
Mg ×1 at 0.4985 0.7498 0.5086; neighbours 6 O at 2.06–2.16 Å
Mg ×1 at 0.4948 0.0142 0.3002; neighbours 5 O at 2.03–2.11 Å
Mg ×1 at 0.5135 0.5244 0.2688; neighbours 6 O at 2.07–2.27 Å
Mg ×1 at 0.4920 0.9927 0.7422; neighbours 6 O at 2.06–2.35 Å
Mg ×1 at 0.4921 0.4818 0.7023; neighbours 5 O at 2.01–2.06 Å
Mg ×1 at 0.9923 0.2713 0.2799; neighbours 5 O at 2.03–2.19 Å
Mg ×1 at 0.0032 0.7574 0.3074; neighbours 5 O at 2.00–2.11 Å
Mg ×1 at 0.9917 0.2455 0.7617; neighbours 5 O at 2.03–2.18 Å
Mg ×1 at 0.9956 0.7306 0.7219; neighbours 6 O at 2.06–2.17 Å
B ×1 at 0.0054 0.5559 0.0045; neighbours 2 O at 1.38–1.43 Å
O ×1 at 0.9961 0.0093 0.2700; neighbours 5 Mg at 2.08–2.49 Å, 1 Ce at 2.46 Å
O ×1 at 0.0111 0.5170 0.2973; neighbours 5 Mg at 2.01–2.09 Å
O ×1 at 0.9924 0.9897 0.7292; neighbours 5 Mg at 2.05–2.18 Å, 1 Ce at 2.92 Å
O ×1 at 0.9915 0.4841 0.7057; neighbours 5 Mg at 2.04–2.07 Å
O ×1 at 0.4882 0.2599 0.2369; neighbours 5 Mg at 2.09–2.25 Å
O ×1 at 0.5025 0.7706 0.2902; neighbours 5 Mg at 2.04–2.16 Å
O ×1 at 0.4928 0.2409 0.7234; neighbours 5 Mg at 2.01–2.10 Å
O ×1 at 0.4958 0.7260 0.7247; neighbours 6 Mg at 2.06–2.24 Å
O ×1 at 0.4877 0.9372 0.9481; neighbours 2 Mg at 1.98–2.07 Å, 2 Ce at 2.23 Å
O ×1 at 0.6981 0.5278 0.0553; neighbours 1 B at 1.38 Å, 3 Mg at 1.98–2.24 Å
O ×1 at 0.4955 0.0035 0.5051; neighbours 6 Mg at 2.03–2.35 Å
O ×1 at 0.4994 0.4967 0.4974; neighbours 6 Mg at 2.03–2.27 Å
O ×1 at 0.0006 0.2323 0.9670; neighbours 2 Mg at 2.03–2.05 Å, 1 Ce at 2.13 Å
O ×1 at 0.0011 0.7091 0.9319; neighbours 1 B at 1.43 Å, 3 Mg at 2.02–2.10 Å, 1 Ce at 2.50 Å
O ×1 at 0.9944 0.2447 0.4851; neighbours 5 Mg at 2.01–2.09 Å
O ×1 at 0.9983 0.7567 0.5096; neighbours 6 Mg at 2.00–2.22 Å
Volume 340.4 Å³ per formula unit, formation energy -91.60 eV per formula unit

CeMnB4
Space group Pbam (No. 55), 24 atoms in the conventional cell
Cell: a = 5.932 Å, b = 11.478 Å, c = 3.495 Å
Ce ×4 at 0.8746 0.1504 0.0000; neighbours 14 B at 2.63–2.75 Å, 4 Mn at 3.03–3.08 Å, 5 Ce at 3.49–3.76 Å
Mn ×4 at 0.8704 0.4139 0.0000; neighbours 10 B at 2.26–2.31 Å, 3 Mn at 2.50–3.49 Å, 4 Ce at 3.03–3.08 Å
B ×4 at 0.6115 0.0456 0.5000; neighbours 3 B at 1.69–1.73 Å, 4 Mn at 2.31 Å, 2 Ce at 2.63 Å
B ×4 at 0.6400 0.4673 0.5000; neighbours 3 B at 1.73–1.82 Å, 2 Mn at 2.30 Å, 4 Ce at 2.71–2.73 Å
B ×4 at 0.5252 0.1895 0.5000; neighbours 3 B at 1.73–1.86 Å, 2 Mn at 2.30 Å, 4 Ce at 2.69–2.75 Å
B ×4 at 0.7202 0.3163 0.5000; neighbours 3 B at 1.80–1.86 Å, 2 Mn at 2.26 Å, 4 Ce at 2.72–2.74 Å
Volume 59.5 Å³ per formula unit, formation energy -3.83 eV per formula unit

CeBN2
Space group P-1 (No. 2), 24 atoms in the conventional cell
Cell: a = 6.532 Å, b = 6.719 Å, c = 7.698 Å, α = 106.10 °, β = 90.72 °, γ = 115.31 °
Ce ×2 at 0.5358 0.7840 0.0612; neighbours 9 N at 2.49–2.94 Å
Ce ×2 at 0.4744 0.2214 0.4230; neighbours 8 N at 2.35–2.78 Å
Ce ×2 at 0.9405 0.6752 0.3010; neighbours 9 N at 2.43–3.26 Å
B ×2 at 0.9001 0.2089 0.3274; neighbours 3 N at 1.44–1.48 Å
B ×2 at 0.1019 0.7797 0.9867; neighbours 3 N at 1.44–1.49 Å
B ×2 at 0.2664 0.4183 0.2252; neighbours 3 N at 1.45–1.48 Å
N ×2 at 0.1479 0.3564 0.0401; neighbours 2 B at 1.47 Å, 4 Ce at 2.61–3.26 Å
N ×2 at 0.2278 0.7790 0.8271; neighbours 2 B at 1.48 Å, 4 Ce at 2.54–2.75 Å
N ×2 at 0.7677 0.0450 0.4186; neighbours 1 B at 1.44 Å, 5 Ce at 2.46–3.07 Å
N ×2 at 0.4854 0.4824 0.7483; neighbours 1 B at 1.45 Å, 5 Ce at 2.50–2.61 Å
N ×2 at 0.7584 0.0843 0.8377; neighbours 1 B at 1.44 Å, 4 Ce at 2.35–2.94 Å
N ×2 at 0.1470 0.3712 0.3818; neighbours 2 B at 1.48 Å, 4 Ce at 2.59–3.07 Å
Volume 48.3 Å³ per formula unit, formation energy -5.94 eV per formula unit

Ce3Ni13B2
Space group P6/mmm (No. 191), 18 atoms in the conventional cell
Cell: a = 4.950 Å, c = 10.985 Å
Ce ×1 at 0.0000 0.0000 0.0000; neighbours 6 B at 2.86 Å, 12 Ni at 2.88 Å, 8 Ce at 3.64–4.95 Å
Ce ×2 at 0.0000 0.0000 0.6686; neighbours 18 Ni at 2.86–3.30 Å, 8 Ce at 3.64–4.95 Å
Ni ×3 at 0.5000 0.5000 0.5000; neighbours 8 Ni at 2.46–2.47 Å, 4 Ce at 3.09 Å
Ni ×4 at 0.6667 0.3333 0.6818; neighbours 9 Ni at 2.46–2.86 Å, 3 Ce at 2.86 Å
Ni ×6 at 0.5000 0.5000 0.8667; neighbours 2 B at 2.05 Å, 7 Ni at 2.47–2.93 Å, 4 Ce at 2.88–3.30 Å
B ×2 at 0.6667 0.3333 0.0000; neighbours 6 Ni at 2.05 Å, 3 Ce at 2.86 Å
Volume 233.1 Å³ per formula unit, formation energy -7.64 eV per formula unit
Same arrangement of atoms: La3Ni13B2, Pr3Ni13B2, Nd3Ni13B2

Ce2Ni5B4
Space group C2/m (No. 12), 22 atoms in the conventional cell
Cell: a = 9.722 Å, b = 5.117 Å, c = 6.709 Å, β = 124.92 °
Ce ×4 at 0.7706 0.5000 0.8481; neighbours 7 B at 2.86–3.57 Å, 11 Ni at 2.91–3.32 Å, 4 Ce at 3.43–4.62 Å
Ni ×8 at 0.9236 0.2532 0.6286; neighbours 4 B at 2.03–2.21 Å, 5 Ni at 2.51–2.85 Å, 4 Ce at 2.91–3.29 Å
Ni ×2 at 0.0000 0.0000 0.0000; neighbours 2 B at 2.05 Å, 4 Ni at 2.51 Å, 6 Ce at 3.16–3.32 Å
B ×4 at 0.7778 0.0000 0.6629; neighbours 1 B at 1.67 Å, 5 Ni at 2.03–2.21 Å, 4 Ce at 2.86–3.57 Å
B ×4 at 0.4024 0.0000 0.3593; neighbours 2 B at 1.67–1.75 Å, 4 Ni at 2.07–2.12 Å, 3 Ce at 2.89–2.94 Å
Volume 136.8 Å³ per formula unit, formation energy -5.58 eV per formula unit

CeNi2B3
Space group I4mm (No. 107), 48 atoms in the conventional cell
Cell: a = 7.623 Å, c = 9.601 Å
Ce ×4 at 0.0000 0.5000 0.2437; neighbours 8 Ni at 2.86–3.41 Å, 12 B at 2.89–3.15 Å, 6 Ce at 3.85–4.80 Å
Ce ×2 at 0.5000 0.5000 0.6762; neighbours 12 B at 2.79–2.90 Å, 8 Ni at 2.81–3.76 Å, 5 Ce at 3.61–3.87 Å
Ce ×2 at 0.5000 0.5000 0.2997; neighbours 12 B at 2.95–3.00 Å, 8 Ni at 3.06–3.15 Å, 5 Ce at 3.61–3.85 Å
Ni ×8 at 0.7254 0.5000 0.0243; neighbours 4 B at 2.08–2.13 Å, 4 Ni at 2.43 Å, 4 Ce at 2.97–3.76 Å
Ni ×8 at 0.7822 0.7822 0.3377; neighbours 3 B at 1.99–2.07 Å, 2 Ni at 2.44 Å, 4 Ce at 2.81–3.06 Å
B ×16 at 0.2249 0.3902 0.5048; neighbours 3 B at 1.67–1.78 Å, 2 Ni at 2.07–2.13 Å, 4 Ce at 2.79–3.15 Å
B ×8 at 0.2329 0.2329 0.6376; neighbours 2 B at 1.75 Å, 3 Ni at 1.99–2.08 Å, 4 Ce at 2.89–2.95 Å
Volume 69.7 Å³ per formula unit, formation energy -2.42 eV per formula unit

Ce2NiB10
Space group Pbam (No. 55), 26 atoms in the conventional cell
Cell: a = 5.633 Å, b = 11.185 Å, c = 4.183 Å
Ce ×4 at 0.8109 0.8627 0.0000; neighbours 20 B at 2.89–3.01 Å, 2 Ni at 3.13 Å, 6 Ce at 3.74–4.66 Å
Ni ×2 at 0.0000 0.5000 0.5000; neighbours 8 B at 2.11–2.16 Å, 4 Ce at 3.13 Å
B ×4 at 0.6258 0.5412 0.5000; neighbours 4 B at 1.69–1.78 Å, 1 Ni at 2.16 Å, 4 Ce at 2.91–2.95 Å
B ×4 at 0.6568 0.6976 0.5000; neighbours 5 B at 1.67–1.76 Å, 4 Ce at 2.92–2.94 Å
B ×8 at 0.7007 0.1136 0.7998; neighbours 4 B at 1.67–1.78 Å, 1 Ni at 2.11 Å, 4 Ce at 2.89–3.01 Å
B ×4 at 0.5340 0.1879 0.5000; neighbours 4 B at 1.67–1.77 Å, 1 Ni at 2.11 Å, 4 Ce at 2.91–2.99 Å
Volume 131.8 Å³ per formula unit, formation energy -7.80 eV per formula unit